Crystal structure (calculated, ±1.2 kcal/mol per atom)

Ca7HfN6
Space group Ibam (No. 72), 56 atoms in the conventional cell
Cell: a = 6.371 Å, b = 11.730 Å, c = 12.892 Å
Ca ×8 at 0.7809 0.0434 0.0000
Ca ×16 at 0.1134 0.7268 0.1227
Ca ×4 at 0.5000 0.5000 0.2500
Hf ×4 at 0.0000 0.5000 0.2500
N ×16 at 0.1982 0.6089 0.3274
N ×8 at 0.3790 0.6562 0.0000
Volume 240.8 Å³ per formula unit, formation energy −335 kcal/mol

Crystal structures (±6 kJ/mol per atom)

### MnF3
Space group P4_2/mnm (No. 136), 16 atoms in the conventional cell
Cell: a = 4.866 Å, c = 8.366 Å
Mn ×4 at 0.0000 0.0000 0.8237
F ×4 at 0.8260 0.8260 0.0000
F ×8 at 0.6955 0.3045 0.8226
Volume 49.5 Å³ per formula unit, formation energy -1029 kJ/mol
Same arrangement of atoms: TbCl3, VF3

---

### PuCu6
Space group Pnma (No. 62), 28 atoms in the conventional cell
Cell: a = 8.006 Å, b = 4.997 Å, c = 10.029 Å
Pu ×4 at 0.2587 0.7500 0.0649
Cu ×4 at 0.1452 0.7500 0.3562
Cu ×4 at 0.8162 0.7500 0.7444
Cu ×4 at 0.5609 0.7500 0.9060
Cu ×4 at 0.9009 0.7500 0.9836
Cu ×8 at 0.4356 0.9942 0.3082
Volume 100.3 Å³ per formula unit, formation energy -49 kJ/mol

---

### PtGe2
Space group Pnnm (No. 58), 6 atoms in the conventional cell
Cell: a = 5.749 Å, b = 6.199 Å, c = 2.899 Å
Ge ×4 at 0.3340 0.8716 0.5000
Pt ×2 at 0.5000 0.5000 0.5000
Volume 51.7 Å³ per formula unit, formation energy -93 kJ/mol

---

### K3P3TeO17
Space group P2_1/c (No. 14), 96 atoms in the conventional cell
Cell: a = 15.555 Å, b = 7.381 Å, c = 15.072 Å, β = 107.34 °
K ×4 at 0.0935 0.2897 0.0145
K ×4 at 0.9354 0.5825 0.7606
K ×4 at 0.4306 0.7385 0.8609
Te ×4 at 0.6866 0.7523 0.5791
P ×4 at 0.2450 0.6545 0.1534
P ×4 at 0.1343 0.7705 0.9755
P ×4 at 0.1002 0.9013 0.1449
O ×4 at 0.5980 0.6880 0.4727
O ×4 at 0.6687 0.8537 0.8125
O ×4 at 0.6290 0.5844 0.6341
O ×4 at 0.7980 0.6788 0.5817
O ×4 at 0.4300 0.7272 0.5606
O ×4 at 0.6804 0.9821 0.6138
O ×4 at 0.1890 0.4929 0.1525
O ×4 at 0.3423 0.8394 0.6977
O ×4 at 0.1481 0.8666 0.8898
O ×4 at 0.0710 0.6207 0.9355
O ×4 at 0.0335 0.7647 0.1533
O ×4 at 0.0930 0.0911 0.1713
O ×4 at 0.2272 0.7864 0.5426
O ×4 at 0.2007 0.8299 0.1871
O ×4 at 0.0953 0.9097 0.0322
O ×4 at 0.5911 0.8982 0.7796
O ×4 at 0.5381 0.3764 0.9215
Volume 413.0 Å³ per formula unit, formation energy -3571 kJ/mol

---

### K2ScAuI6
Space group Fm-3m (No. 225), 40 atoms in the conventional cell
Cell: a = 11.570 Å
K ×8 at 0.2500 0.2500 0.7500
Sc ×4 at 0.5000 0.0000 0.5000
Au ×4 at 0.5000 0.5000 0.5000
I ×24 at 0.2466 0.0000 0.0000
Volume 387.2 Å³ per formula unit, formation energy -1066 kJ/mol
Same arrangement of atoms: Sr2GdBiO6, K2HgScBr6, Ca2NiTbO6, Sr2DyWO6

---

### LiH21B6N5
Space group P2_1/c (No. 14), 132 atoms in the conventional cell
Cell: a = 9.067 Å, b = 8.038 Å, c = 16.063 Å, β = 110.64 °
Li ×4 at 0.5470 0.8930 0.1453
B ×4 at 0.9569 0.5965 0.0822
B ×4 at 0.0639 0.4062 0.1007
B ×4 at 0.8618 0.4089 0.0329
B ×4 at 0.8246 0.5960 0.9706
B ×4 at 0.0027 0.7107 0.9996
B ×4 at 0.1511 0.5926 0.0801
H ×4 at 0.6410 0.5868 0.1511
H ×4 at 0.4682 0.6087 0.0731
H ×4 at 0.6288 0.6491 0.0535
H ×4 at 0.2663 0.8912 0.0362
H ×4 at 0.3591 0.0131 0.9912
H ×4 at 0.2909 0.0855 0.0639
H ×4 at 0.8337 0.9908 0.1599
H ×4 at 0.7364 0.1636 0.1461
H ×4 at 0.7829 0.0632 0.2397
H ×4 at 0.3972 0.8871 0.2564
H ×4 at 0.5861 0.8932 0.3172
H ×4 at 0.5070 0.7218 0.2695
H ×4 at 0.8745 0.5793 0.3071
H ×4 at 0.8854 0.3782 0.3216
H ×4 at 0.8977 0.4594 0.2309
H ×4 at 0.9261 0.6655 0.1400
H ×4 at 0.1097 0.3404 0.1721
H ×4 at 0.7623 0.3463 0.0556
H ×4 at 0.6987 0.6623 0.9494
H ×4 at 0.0037 0.8590 0.9993
H ×4 at 0.2590 0.6576 0.1368
N ×4 at 0.5769 0.6609 0.0998
N ×4 at 0.3464 0.9853 0.0500
N ×4 at 0.7438 0.0478 0.1726
N ×4 at 0.5063 0.8468 0.2604
N ×4 at 0.8414 0.4688 0.2753
Volume 273.9 Å³ per formula unit, formation energy -1120 kJ/mol

---

### Sr2CrSbO6
Space group I4/m (No. 87), 20 atoms in the conventional cell
Cell: a = 5.515 Å, c = 7.915 Å
Sr ×4 at 0.0000 0.5000 0.2500
Cr ×2 at 0.5000 0.5000 0.5000
Sb ×2 at 0.0000 0.0000 0.5000
O ×4 at 0.5000 0.5000 0.2486
O ×8 at 0.7878 0.7150 0.5000
Volume 120.4 Å³ per formula unit, formation energy -2544 kJ/mol
Same arrangement of atoms: Ba2TbTaO6, Sr2TaVO6, Ba2SmMoO6, Ba2EuTaO6

---

### Rb2Be3Ni2F12
Space group P2_13 (No. 198), 76 atoms in the conventional cell
Cell: a = 9.905 Å
Rb ×4 at 0.5435 0.5435 0.5435
Rb ×4 at 0.3139 0.3139 0.3139
Be ×12 at 0.5220 0.7090 0.8764
Ni ×4 at 0.8349 0.8349 0.8349
Ni ×4 at 0.1009 0.1009 0.1009
F ×12 at 0.5064 0.5620 0.8295
F ×12 at 0.7646 0.9926 0.9405
F ×12 at 0.5439 0.3020 0.7310
F ×12 at 0.6695 0.7451 0.9028
Volume 243.0 Å³ per formula unit, formation energy -5688 kJ/mol
Same arrangement of atoms: K2Fe2S3O12, K2Mg2S3O12, K2Zn2S3O12, K2Ni2S3O12